## Crystal structures (computed, ±3 kJ/mol per atom)

MgCd2Fe4O8
Space group C2 (No. 5), 30 atoms in the conventional cell
Cell: a = 8.252 Å, b = 8.445 Å, c = 6.896 Å, β = 124.81 °
Mg ×2 at 0.0000 0.3697 0.0000
Cd ×2 at 0.0000 0.1109 0.5000
Cd ×2 at 0.0000 0.8851 0.0000
Fe ×4 at 0.0363 0.5006 0.3532
Fe ×4 at 0.1982 0.7512 0.6305
O ×4 at 0.0125 0.7408 0.2944
O ×4 at 0.7620 0.4721 0.7449
O ×4 at 0.9796 0.2698 0.7337
O ×4 at 0.7658 0.5202 0.2887
Volume 197.3 Å³ per formula unit, formation energy -2001 kJ/mol

Li5AgF8
Space group R-3m (No. 166), 42 atoms in the conventional cell
Cell: a = 5.794 Å, c = 14.655 Å
Li ×6 at 0.0000 0.0000 0.8621
Li ×9 at 0.5000 0.5000 0.0000
Ag ×3 at 0.6667 0.3333 0.8333
F ×18 at 0.9896 0.4948 0.7495
F ×6 at 0.0000 0.0000 0.7363
Volume 142.0 Å³ per formula unit, formation energy -3388 kJ/mol
Same arrangement of atoms: Li5CuF8, Co5CuO8, NaFe5O8, MnFe5O8